# Crystal structures (computed, ±0.07 eV/atom)

Ti2Sn3
Space group Cmce (No. 64), 40 atoms in the conventional cell
Cell: a = 5.935 Å, b = 19.824 Å, c = 6.991 Å
Ti ×8 at 0.0000 0.9196 0.4525; neighbours 8 Sn at 2.77–3.08 Å, 3 Ti at 3.05–3.25 Å
Ti ×8 at 0.2500 0.6642 0.2500; neighbours 7 Sn at 2.84–2.95 Å, 4 Ti at 2.97–3.05 Å
Sn ×8 at 0.0000 0.7760 0.4262; neighbours 5 Ti at 2.85–2.95 Å, 4 Sn at 3.19–3.31 Å
Sn ×8 at 0.5000 0.6214 0.9261; neighbours 5 Ti at 2.77–3.08 Å, 6 Sn at 3.19–3.41 Å
Sn ×8 at 0.7500 0.9794 0.7500; neighbours 5 Ti at 2.82–2.87 Å, 6 Sn at 2.97–3.41 Å
Volume 102.8 Å³ per formula unit, formation energy -0.382 eV/atom

---

Hf2Co21B6
Space group Fm-3m (No. 225), 116 atoms in the conventional cell
Cell: a = 10.541 Å
Hf ×8 at 0.2500 0.7500 0.2500; neighbours 16 Co at 2.48–2.90 Å
Co ×4 at 0.5000 0.0000 0.5000; neighbours 12 Co at 2.53 Å
Co ×32 at 0.3857 0.8857 0.1143; neighbours 3 B at 2.07 Å, 12 Co at 2.41–3.41 Å, 1 Hf at 2.48 Å
Co ×48 at 0.1695 0.6695 0.5000; neighbours 2 B at 2.10 Å, 10 Co at 2.40–2.64 Å, 2 Hf at 2.90 Å
B ×24 at 0.5000 0.0000 0.2264; neighbours 8 Co at 2.07–2.10 Å
Volume 292.8 Å³ per formula unit, formation energy -0.271 eV/atom
Same arrangement of atoms: Ta2Co21B6, Zr2Co21B6, Cr21W2C6, Mo2Fe21C6

---

Li3MnN2
Space group Ia-3 (No. 206), 96 atoms in the conventional cell
Cell: a = 9.574 Å
Li ×48 at 0.1146 0.1474 0.3783; neighbours 4 N at 2.07–2.16 Å
Mn ×16 at 0.1178 0.1178 0.1178; neighbours 4 N at 1.95–1.99 Å
N ×8 at 0.5000 0.5000 0.5000; neighbours 2 Mn at 1.95 Å, 6 Li at 2.13 Å
N ×24 at 0.7500 0.7270 0.5000; neighbours 2 Mn at 1.99 Å, 6 Li at 2.07–2.16 Å
Volume 54.8 Å³ per formula unit, formation energy -0.502 eV/atom
Same arrangement of atoms: Li3ScN2, Na3YN2, Li3CuN2, Li3NiN2

---

TlBi2
Space group P6/mmm (No. 191), 3 atoms in the conventional cell
Cell: a = 5.657 Å, c = 3.322 Å
Tl ×1 at 0.0000 0.0000 0.0000; neighbours 2 Tl at 3.32 Å
Bi ×2 at 0.6667 0.3333 0.5000; neighbours 5 Bi at 3.27–3.32 Å
Volume 92.1 Å³ per formula unit, formation energy -0.005 eV/atom

---

Zr2SnC
Space group P6_3/mmc (No. 194), 8 atoms in the conventional cell
Cell: a = 3.354 Å, c = 14.488 Å
Zr ×4 at 0.3333 0.6667 0.0859; neighbours 3 C at 2.30 Å, 3 Sn at 3.07 Å, 9 Zr at 3.15–3.35 Å
Sn ×2 at 0.3333 0.6667 0.7500; neighbours 6 Zr at 3.07 Å, 6 Sn at 3.35 Å
C ×2 at 0.0000 0.0000 0.0000; neighbours 6 Zr at 2.30 Å
Volume 70.6 Å³ per formula unit, formation energy -0.937 eV/atom
Same arrangement of atoms: Hf2SnC, Nb2InC, Zr2InC, Sc2TlC

---

Na3NpH14O12
Space group C2/c (No. 15), 120 atoms in the conventional cell
Cell: a = 13.083 Å, b = 8.797 Å, c = 10.958 Å, β = 118.06 °
Na ×8 at 0.3708 0.3408 0.6148; neighbours 6 O at 2.32–2.56 Å
Na ×4 at 0.0000 0.4193 0.7500; neighbours 6 O at 2.33–2.49 Å
Np ×4 at 0.7500 0.2500 0.5000; neighbours 6 O at 1.89–2.32 Å
H ×8 at 0.5274 0.1671 0.4910; neighbours 1 O at 0.96 Å
H ×8 at 0.3326 0.1985 0.3461; neighbours 1 O at 0.97 Å
H ×8 at 0.8677 0.5671 0.4566; neighbours 1 O at 0.99 Å
H ×8 at 0.7985 0.5539 0.6640; neighbours 1 O at 0.97 Å
H ×8 at 0.8651 0.6165 0.8152; neighbours 1 O at 0.98 Å
H ×8 at 0.4003 0.4445 0.8885; neighbours 1 O at 0.97 Å
H ×8 at 0.9173 0.0583 0.7932; neighbours 1 O at 0.98 Å
O ×8 at 0.8446 0.2333 0.6952; neighbours 1 Np at 1.91 Å, 1 Na at 2.45 Å
O ×8 at 0.6939 0.4387 0.5252; neighbours 1 Np at 1.89 Å, 1 Na at 2.37 Å
O ×8 at 0.5985 0.1191 0.5053; neighbours 1 H at 0.96 Å, 1 Np at 2.32 Å, 1 Na at 2.49 Å
O ×8 at 0.3417 0.1738 0.4374; neighbours 2 H at 0.97 Å, 2 Na at 2.32–2.56 Å
O ×8 at 0.8677 0.6091 0.7276; neighbours 2 H at 0.97 Å, 2 Na at 2.33–2.39 Å
O ×8 at 0.9379 0.9558 0.8308; neighbours 2 H at 0.97 Å, 2 Na at 2.33–2.50 Å
Volume 278.2 Å³ per formula unit, formation energy -1.508 eV/atom

---

Li4Cr3V3Sb2O16
Space group P1 (No. 1), 28 atoms in the conventional cell
Cell: a = 5.828 Å, b = 5.844 Å, c = 9.531 Å, α = 90.02 °, β = 90.46 °, γ = 119.70 °
Li ×1 at 0.6679 0.3334 0.0959; neighbours 4 O at 1.93–1.97 Å
Li ×1 at 0.9984 0.9951 0.0094; neighbours 4 O at 1.77–1.96 Å
Li ×1 at 0.9974 0.0034 0.5100; neighbours 4 O at 1.76–1.96 Å
Li ×1 at 0.3348 0.6679 0.5985; neighbours 4 O at 1.93–1.97 Å
V ×1 at 0.3421 0.1678 0.7843; neighbours 6 O at 1.93–2.08 Å
V ×1 at 0.1682 0.3438 0.2847; neighbours 6 O at 1.94–2.09 Å, 1 V at 2.83 Å
V ×1 at 0.1732 0.8312 0.2858; neighbours 6 O at 1.94–2.08 Å, 1 V at 2.83 Å
Cr ×1 at 0.8292 0.1700 0.7868; neighbours 6 O at 1.93–2.04 Å
Cr ×1 at 0.8279 0.6574 0.7860; neighbours 6 O at 1.94–2.04 Å
Cr ×1 at 0.6577 0.8287 0.2866; neighbours 6 O at 1.94–2.04 Å
Sb ×1 at 0.6671 0.3364 0.5121; neighbours 6 O at 1.96–2.05 Å
Sb ×1 at 0.3341 0.6641 0.0105; neighbours 6 O at 1.96–2.05 Å
O ×1 at 0.8267 0.1634 0.4051; neighbours 1 Li at 1.94 Å, 1 Sb at 1.97 Å, 1 Cr at 2.04 Å, 1 V at 2.09 Å
O ×1 at 0.9634 0.4798 0.6580; neighbours 1 Li at 1.97 Å, 2 Cr at 2.00 Å, 1 Sb at 2.04 Å
O ×1 at 0.6655 0.3337 0.8938; neighbours 1 Li at 1.93 Å, 1 V at 1.93 Å, 2 Cr at 1.94 Å
O ×1 at 0.9974 0.9976 0.6948; neighbours 1 Li at 1.76 Å, 2 Cr at 1.93 Å, 1 V at 1.94 Å
O ×1 at 0.9977 0.9997 0.1949; neighbours 1 Li at 1.77 Å, 2 V at 1.94 Å, 1 Cr at 1.94 Å
O ×1 at 0.8354 0.6703 0.4053; neighbours 1 Li at 1.96 Å, 1 Sb at 1.98 Å, 1 Cr at 2.04 Å, 1 V at 2.06 Å
O ×1 at 0.5189 0.0381 0.6555; neighbours 1 Li at 1.95 Å, 1 V at 1.98 Å, 1 Cr at 2.00 Å, 1 Sb at 2.05 Å
O ×1 at 0.5230 0.4877 0.6538; neighbours 1 Li at 1.93 Å, 1 Cr at 1.99 Å, 1 Sb at 2.02 Å, 1 V at 2.06 Å
O ×1 at 0.6673 0.8340 0.9029; neighbours 1 Li at 1.95 Å, 1 Sb at 1.98 Å, 2 Cr at 2.04 Å
O ×1 at 0.3305 0.1708 0.4078; neighbours 1 Li at 1.96 Å, 1 Sb at 1.96 Å, 2 V at 2.06–2.08 Å
O ×1 at 0.4900 0.5246 0.1540; neighbours 1 Li at 1.95 Å, 1 Cr at 1.99 Å, 1 Sb at 2.02 Å, 1 V at 2.06 Å
O ×1 at 0.4792 0.9623 0.1559; neighbours 1 Li at 1.97 Å, 1 V at 2.00 Å, 1 Cr at 2.01 Å, 1 Sb at 2.05 Å
O ×1 at 0.3325 0.6654 0.3949; neighbours 2 V at 1.94 Å, 1 Li at 1.94 Å, 1 Cr at 1.95 Å
O ×1 at 0.1646 0.3276 0.9057; neighbours 1 Li at 1.96 Å, 1 Sb at 1.97 Å, 1 Cr at 2.03 Å, 1 V at 2.06 Å
O ×1 at 0.0367 0.5126 0.1524; neighbours 1 Li at 1.94 Å, 2 V at 1.97–2.06 Å, 1 Sb at 2.03 Å
O ×1 at 0.1619 0.8275 0.9056; neighbours 1 Li at 1.95 Å, 1 Sb at 1.96 Å, 1 Cr at 2.03 Å, 1 V at 2.08 Å
Volume 282.0 Å³ per formula unit, formation energy -2.305 eV/atom

---

KH4B6PO14
Space group P4/ncc (No. 130), 104 atoms in the conventional cell, origin choice 2
Cell: a = 12.019 Å, c = 7.517 Å
K ×4 at 0.2500 0.2500 0.8824; neighbours 8 O at 2.80–2.92 Å
B ×16 at 0.0692 0.0569 0.1834; neighbours 3 O at 1.35–1.38 Å
B ×8 at 0.6330 0.1330 0.2500; neighbours 4 O at 1.45–1.47 Å
P ×4 at 0.7500 0.2500 0.0000; neighbours 4 O at 1.53 Å
H ×16 at 0.2845 0.0359 0.1340; neighbours 1 O at 0.98 Å
O ×16 at 0.6497 0.0220 0.3203; neighbours 2 B at 1.35–1.45 Å
O ×8 at 0.5351 0.0351 0.7500; neighbours 2 B at 1.38 Å
O ×16 at 0.3398 0.0950 0.1206; neighbours 1 H at 0.98 Å, 1 B at 1.36 Å, 2 K at 2.80–2.92 Å
O ×16 at 0.7183 0.1487 0.1112; neighbours 1 B at 1.47 Å, 1 P at 1.53 Å
Volume 271.5 Å³ per formula unit, formation energy -2.341 eV/atom

---

# Polymorphs of TiSn4O10 (±10 kJ/mol)

A) P1, 230.9 Å³ per formula unit, energy above the lowest 1360.0 kJ/mol; a = 5.735 Å, b = 6.420 Å, c = 12.665 Å, α = 96.8 °, β = 91.7 °, γ = 93.8 °
   Ti: 6 O at 1.72–2.69 Å
   Sn: 3 to 8 O at 1.97–2.93 Å
   O: 0 to 2 Ti at 1.72–2.69 Å, 1 to 4 Sn at 1.97–2.93 Å, 0 to 1 O at 1.47–1.51 Å
B) P-1, 172.8 Å³ per formula unit, energy above the lowest 0.0 kJ/mol; a = 4.697 Å, b = 5.643 Å, c = 13.290 Å, α = 78.9 °, β = 89.9 °, γ = 89.9 °
   Ti: 6 O at 1.96–1.99 Å
   Sn: 6 O at 2.02–2.07 Å
   O: 0 to 1 Ti at 1.96–1.99 Å, 2 to 3 Sn at 2.02–2.07 Å